# Relaxed crystal structures (calculated, ±5 kJ/mol per atom)

### CaSn4O6
Space group Cmc2_1 (No. 36), 44 atoms in the conventional cell
Cell: a = 3.253 Å, b = 10.932 Å, c = 18.969 Å
Ca ×4 at 0.0000 0.6860 0.2447
Sn ×4 at 0.0000 0.8387 0.9168
Sn ×4 at 0.5000 0.9328 0.3475
Sn ×4 at 0.5000 0.6183 0.0551
Sn ×4 at 0.0000 0.5876 0.6513
O ×4 at 0.0000 0.5066 0.5551
O ×4 at 0.5000 0.5506 0.1646
O ×4 at 0.0000 0.9398 0.8138
O ×4 at 0.0000 0.8002 0.1348
O ×4 at 0.5000 0.7500 0.8652
O ×4 at 0.5000 0.8476 0.2511
Volume 168.6 Å³ per formula unit, formation energy −1931 kJ/mol

---

### MoWTe2S2
Space group P3m1 (No. 156), 12 atoms in the conventional cell
Cell: a = 3.323 Å, c = 35.418 Å
Te ×1 at 0.0000 0.0000 0.3365
Te ×1 at 0.0000 0.0000 0.7069
Te ×1 at 0.0000 0.0000 0.2305
Te ×1 at 0.0000 0.0000 0.6006
Mo ×1 at 0.0000 0.0000 0.4687
Mo ×1 at 0.3333 0.6667 0.2835
W ×1 at 0.0000 0.0000 0.0969
W ×1 at 0.3333 0.6667 0.6539
S ×1 at 0.3333 0.6667 0.0542
S ×1 at 0.3333 0.6667 0.4261
S ×1 at 0.3333 0.6667 0.1397
S ×1 at 0.3333 0.6667 0.5113
Volume 169.3 Å³ per formula unit, formation energy −277 kJ/mol

---

### Eu4Mo4O11
Space group Pbam (No. 55), 76 atoms in the conventional cell
Cell: a = 10.795 Å, b = 15.990 Å, c = 5.686 Å
Eu ×4 at 0.8155 0.2237 0.0000
Eu ×4 at 0.0820 0.0982 0.0000
Eu ×4 at 0.1204 0.9223 0.5000
Eu ×4 at 0.8997 0.7612 0.5000
Mo ×4 at 0.4097 0.9333 0.0000
Mo ×4 at 0.5824 0.0592 0.5000
Mo ×8 at 0.3690 0.0838 0.7721
O ×4 at 0.4620 0.1615 0.0000
O ×4 at 0.0000 0.0000 0.7455
O ×8 at 0.4613 0.3260 0.7470
O ×8 at 0.6850 0.1348 0.7406
O ×8 at 0.7297 0.3274 0.7621
O ×4 at 0.7614 0.4868 0.0000
O ×4 at 0.9514 0.3495 0.5000
O ×4 at 0.2748 0.0252 0.5000
Volume 245.4 Å³ per formula unit, formation energy −4964 kJ/mol

---

### CeSe2
Space group R-3m (No. 166), 9 atoms in the conventional cell
Cell: a = 4.209 Å, c = 17.466 Å
Ce ×3 at 0.3333 0.6667 0.1667
Se ×6 at 0.6667 0.3333 0.0829
Volume 89.3 Å³ per formula unit, formation energy −477 kJ/mol

---

### Na2TbO3
Space group C2/m (No. 12), 24 atoms in the conventional cell
Cell: a = 5.769 Å, b = 9.961 Å, c = 5.799 Å, β = 109.80 °
Na ×2 at 0.5000 0.0000 0.5000
Na ×4 at 0.5000 0.3421 0.5000
Na ×2 at 0.5000 0.5000 0.0000
Tb ×4 at 0.5000 0.1674 0.0000
O ×8 at 0.2563 0.8166 0.2138
O ×4 at 0.7065 0.0000 0.2175
Volume 78.4 Å³ per formula unit, formation energy −1503 kJ/mol

---

### CaAs3F15
Space group P1 (No. 1), 152 atoms in the conventional cell
Cell: a = 9.902 Å, b = 10.331 Å, c = 21.749 Å, α = 89.88 °, β = 89.91 °, γ = 89.98 °
Ca: neighbours 8 F at 2.28–2.45 Å
As: neighbours 3 to 6 F at 1.69–1.75 Å
F: neighbours 1 As at 1.69–1.75 Å, 0 to 1 Ca at 2.28–2.45 Å
Volume 278.1 Å³ per formula unit, formation energy −4797 kJ/mol

---

### K3Li
Space group Pm-3m (No. 221), 4 atoms in the conventional cell
Cell: a = 6.110 Å
K ×3 at 0.0000 0.5000 0.5000
Li ×1 at 0.0000 0.0000 0.0000
Volume 228.1 Å³ per formula unit, formation energy 38 kJ/mol

---

### LiVMoO6
Space group Cm (No. 8), 18 atoms in the conventional cell
Cell: a = 9.240 Å, b = 3.649 Å, c = 6.581 Å, β = 111.71 °
Li ×2 at 0.5190 0.5000 0.0250
V ×2 at 0.8080 0.0000 0.3401
Mo ×2 at 0.6838 0.5000 0.6455
O ×2 at 0.6856 0.0000 0.5563
O ×2 at 0.8016 0.5000 0.4274
O ×2 at 0.9748 0.0000 0.2952
O ×2 at 0.5221 0.5000 0.7199
O ×2 at 0.6677 0.0000 0.1024
O ×2 at 0.8372 0.5000 0.8881
Volume 103.1 Å³ per formula unit, formation energy −1938 kJ/mol